# Crystal structure (calculated, ±3 kJ/mol per atom)

### Mg6CdCO8
Space group Cm (No. 8), 32 atoms in the conventional cell
Cell: a = 5.795 Å, b = 5.859 Å, c = 9.847 Å, β = 90.45 °
Mg ×2; neighbours 5 O at 2.05 Å
Mg ×2; neighbours 6 O at 2.03–2.19 Å
Mg ×4; neighbours 6 O at 2.05–2.14 Å
Mg ×4; neighbours 5 O at 2.06–2.16 Å
Cd ×2; neighbours 5 O at 2.18–2.24 Å
C ×2; neighbours 3 O at 1.45–1.55 Å
O ×2; neighbours 1 C at 1.55 Å, 4 Mg at 2.08–2.11 Å
O ×2; neighbours 4 Mg at 2.14–2.16 Å, 1 Cd at 2.18 Å
O ×2; neighbours 6 Mg at 2.03–2.07 Å
O ×2; neighbours 5 Mg at 2.03–2.06 Å
O ×4; neighbours 3 Mg at 2.05 Å, 2 Cd at 2.24 Å
O ×4; neighbours 1 C at 1.45 Å, 4 Mg at 2.07–2.19 Å
Volume 167.2 Å³ per formula unit, formation energy -3612 kJ/mol